Relaxed crystal structures (calculated, ±1.2 kcal/mol per atom)

### LiNdHg2
Space group Fm-3m (No. 225), 16 atoms in the conventional cell
Cell: a = 7.139 Å
Li ×4 at 0.0000 0.0000 0.0000
Nd ×4 at 0.5000 0.5000 0.5000
Hg ×8 at 0.7500 0.2500 0.2500
Volume 91.0 Å³ per formula unit, formation energy -50 kcal/mol

### NaPr2IrO6
Space group P2_1/c (No. 14), 20 atoms in the conventional cell
Cell: a = 5.493 Å, b = 5.915 Å, c = 9.524 Å, β = 124.33 °
Na ×2 at 0.0000 0.5000 0.5000
Pr ×4 at 0.7731 0.4261 0.7521
Ir ×2 at 0.5000 0.0000 0.5000
O ×4 at 0.7299 0.7166 0.5661
O ×4 at 0.6158 0.0480 0.7338
O ×4 at 0.8487 0.3264 0.0521
Volume 127.8 Å³ per formula unit, formation energy -575 kcal/mol